## Relaxed crystal structures (computed, from a machine-learned potential, ±5 kJ/mol per atom)

### Na7Sr2Fe7F32
Space group Fddd (No. 70), 384 atoms in the conventional cell, origin choice 2
Cell: a = 10.293 Å, b = 10.763 Å, c = 44.580 Å
Na ×8 at 0.3750 0.8750 0.3750
Na ×16 at 0.3750 0.8750 0.1203
Na ×32 at 0.3727 0.1232 0.1825
Sr ×16 at 0.3750 0.8750 0.2426
Fe ×8 at 0.8750 0.8750 0.3750
Fe ×16 at 0.7500 0.2500 0.0000
Fe ×32 at 0.3621 0.1093 0.3178
F ×32 at 0.2508 0.0272 0.3454
F ×32 at 0.8150 0.2557 0.4626
F ×32 at 0.3624 0.1412 0.2386
F ×32 at 0.2692 0.7865 0.1987
F ×32 at 0.2584 0.1924 0.4586
F ×32 at 0.2513 0.2701 0.1644
F ×32 at 0.8549 0.7463 0.4048
F ×16 at 0.8750 0.8750 0.4903
F ×16 at 0.1921 0.3750 0.3750
Volume 617.4 Å³ per formula unit, formation energy -13650 kJ/mol

---

### K6MgBi2O8
Space group P1 (No. 1), 17 atoms in the conventional cell
Cell: a = 6.379 Å, b = 6.406 Å, c = 8.555 Å, α = 102.95 °, β = 92.90 °, γ = 105.09 °
K ×1 at 0.3851 0.3609 0.1435
K ×1 at 0.7946 0.1670 0.1517
K ×1 at 0.1959 0.3852 0.4725
K ×1 at 0.8032 0.6484 0.5122
K ×1 at 0.8590 0.6847 0.9961
K ×1 at 0.3595 0.7523 0.8326
Mg ×1 at 0.0700 0.1907 0.7974
Bi ×1 at 0.6100 0.1621 0.6718
Bi ×1 at 0.3200 0.8755 0.2949
O ×1 at 0.1076 0.0258 0.2164
O ×1 at 0.7888 0.9825 0.7902
O ×1 at 0.5070 0.7761 0.1274
O ×1 at 0.3583 0.1718 0.8367
O ×1 at 0.0785 0.5767 0.2558
O ×1 at 0.9878 0.4240 0.7327
O ×1 at 0.4291 0.8257 0.5201
O ×1 at 0.5357 0.2008 0.3897
Volume 326.8 Å³ per formula unit, formation energy -2482 kJ/mol

---

### MoWSe3S
Space group P3m1 (No. 156), 12 atoms in the conventional cell
Cell: a = 3.245 Å, c = 34.242 Å
Mo ×1 at 0.3333 0.6667 0.0993
Mo ×1 at 0.6667 0.3333 0.2822
W ×1 at 0.3333 0.6667 0.4655
W ×1 at 0.6667 0.3333 0.6560
Se ×1 at 0.3333 0.6667 0.7051
Se ×1 at 0.6667 0.3333 0.0504
Se ×1 at 0.6667 0.3333 0.4163
Se ×1 at 0.6667 0.3333 0.1482
Se ×1 at 0.6667 0.3333 0.5146
Se ×1 at 0.3333 0.6667 0.6068
S ×1 at 0.3333 0.6667 0.3270
S ×1 at 0.3333 0.6667 0.2375
Volume 156.1 Å³ per formula unit, formation energy -416 kJ/mol

---

### Pb2Al2Si2O9
Space group Pbcn (No. 60), 60 atoms in the conventional cell
Cell: a = 6.884 Å, b = 10.642 Å, c = 9.696 Å
Al ×4 at 0.0000 0.0000 0.0000
Al ×4 at 0.0000 0.1467 0.7500
Si ×8 at 0.2166 0.4122 0.7513
Pb ×8 at 0.5541 0.8039 0.0488
O ×8 at 0.1913 0.1065 0.4039
O ×8 at 0.8898 0.8577 0.0766
O ×4 at 0.0000 0.5222 0.2500
O ×8 at 0.8482 0.9918 0.3365
O ×8 at 0.1838 0.2741 0.6825
Volume 177.6 Å³ per formula unit, formation energy -4007 kJ/mol

---

### Pd2CdTl
Space group P4/mmm (No. 123), 4 atoms in the conventional cell
Cell: a = 4.540 Å, c = 3.324 Å
Tl ×1 at 0.5000 0.5000 0.0000
Cd ×1 at 0.0000 0.0000 0.0000
Pd ×2 at 0.5000 0.0000 0.5000
Volume 68.5 Å³ per formula unit, formation energy -154 kJ/mol
Same arrangement of atoms: VOs2Ga, Ti2MnPt, Hf2RuCo, Ta2FeRu

---

### SrTe3O8
Space group P4_2/m (No. 84), 24 atoms in the conventional cell
Cell: a = 6.796 Å, c = 6.733 Å
Sr ×2 at 0.5000 0.5000 0.2500
Te ×4 at 0.2813 0.0620 0.0000
Te ×2 at 0.0000 0.5000 0.0000
O ×4 at 0.4547 0.8227 0.0000
O ×4 at 0.2546 0.3807 0.0000
O ×8 at 0.6870 0.9100 0.3057
Volume 155.5 Å³ per formula unit, formation energy -1867 kJ/mol


TmBi2ClO4
Space group P4/mmm (No. 123), 8 atoms in the conventional cell
Cell: a = 3.819 Å, c = 8.804 Å
Tm ×1 at 0.0000 0.0000 0.0000
Bi ×2 at 0.5000 0.5000 0.7196
Cl ×1 at 0.0000 0.0000 0.5000
O ×4 at 0.0000 0.5000 0.1534
Volume 128.4 Å³ per formula unit, formation energy -1697 kJ/mol
Same arrangement of atoms: YBi2BrO4, GdBi2ClO4, LuBi2BrO4, HoBi2ClO4

---

Mg14BiBO16
Space group Pm (No. 6), 32 atoms in the conventional cell
Cell: a = 4.308 Å, b = 8.353 Å, c = 8.832 Å, β = 90.17 °
Mg ×1 at 0.9983 0.5000 0.5025
Mg ×1 at 0.9951 0.0000 0.4892
Mg ×2 at 0.4911 0.7366 0.0047
Mg ×2 at 0.4998 0.7469 0.4941
Mg ×1 at 0.5012 0.5000 0.7455
Mg ×1 at 0.4910 0.0000 0.7211
Mg ×1 at 0.4953 0.5000 0.2613
Mg ×1 at 0.4895 0.0000 0.2576
Mg ×2 at 0.0003 0.7428 0.7375
Mg ×2 at 0.0004 0.7387 0.2547
Bi ×1 at 0.9530 0.0000 0.9811
B ×1 at 0.9335 0.5000 0.0118
O ×1 at 0.0008 0.5000 0.7280
O ×1 at 0.0027 0.0000 0.7144
O ×1 at 0.9935 0.5000 0.2815
O ×1 at 0.9908 0.0000 0.2614
O ×2 at 0.4988 0.7535 0.7543
O ×2 at 0.5026 0.7465 0.2500
O ×1 at 0.6076 0.5000 0.9982
O ×1 at 0.4454 0.0000 0.0279
O ×1 at 0.4979 0.5000 0.5041
O ×1 at 0.4966 0.0000 0.4925
O ×2 at 0.0613 0.6500 0.0174
O ×2 at 0.9995 0.7516 0.4983
Volume 317.8 Å³ per formula unit, formation energy -8544 kJ/mol

---

NbSnSb
Space group Fmmm (No. 69), 24 atoms in the conventional cell
Cell: a = 5.680 Å, b = 9.341 Å, c = 9.713 Å
Nb ×8 at 0.2500 0.7500 0.2500
Sn ×8 at 0.5000 0.8467 0.0000
Sb ×8 at 0.0000 0.0000 0.1492
Volume 64.4 Å³ per formula unit, formation energy -86 kJ/mol

---

Na6Ca7SnS12O48
Space group P1 (No. 1), 222 atoms in the conventional cell
Cell: a = 8.961 Å, b = 15.392 Å, c = 22.690 Å, α = 90.03 °, β = 90.21 °, γ = 90.07 °
Na: neighbours 6 to 9 O at 2.23–3.05 Å
Ca: neighbours 6 to 8 O at 2.22–3.04 Å
Sn: neighbours 6 O at 1.99–2.05 Å
S: neighbours 4 O at 1.44–1.54 Å
O: neighbours 1 S at 1.44–1.54 Å, 0 to 2 Ca at 2.22–3.04 Å, 0 to 3 Na at 2.23–3.05 Å, 0 to 1 Sn at 1.99–2.05 Å
Volume 1043.2 Å³ per formula unit, formation energy -15859 kJ/mol

---

Na2Zr2Ti2Si3S3O24
Space group P1 (No. 1), 108 atoms in the conventional cell
Cell: a = 8.698 Å, b = 8.699 Å, c = 22.512 Å, α = 89.61 °, β = 89.86 °, γ = 60.04 °
Na: neighbours 5 to 6 O at 2.27–2.98 Å
Zr: neighbours 6 O at 1.90–2.33 Å
Ti: neighbours 6 O at 1.74–2.38 Å
Si: neighbours 4 O at 1.59–1.67 Å
S: neighbours 4 O at 1.43–1.49 Å
O: neighbours 0 to 1 Si at 1.59–1.67 Å, 0 to 1 Ti at 1.74–2.38 Å, 0 to 1 S at 1.43–1.49 Å, 0 to 2 Na at 2.27–2.98 Å, 0 to 1 Zr at 1.90–2.33 Å
Volume 491.9 Å³ per formula unit, formation energy -9224 kJ/mol

---

Mo3Ru2
Space group Cmm2 (No. 35), 60 atoms in the conventional cell
Cell: a = 13.457 Å, b = 13.475 Å, c = 4.903 Å
Mo ×4 at 0.0000 0.6039 0.5032
Mo ×4 at 0.8967 0.0000 0.9995
Mo ×8 at 0.1660 0.7055 0.4992
Mo ×8 at 0.7970 0.8334 0.9990
Mo ×4 at 0.6805 0.0000 0.2518
Mo ×4 at 0.0000 0.1780 0.2447
Mo ×4 at 0.3200 0.0000 0.7485
Ru ×2 at 0.0000 0.0000 0.5057
Ru ×2 at 0.0000 0.5000 0.0051
Ru ×8 at 0.8354 0.0981 0.5014
Ru ×8 at 0.9035 0.6666 0.0003
Ru ×4 at 0.0000 0.8181 0.7471
Volume 74.1 Å³ per formula unit, formation energy 18 kJ/mol